M2C3N6 (R-3c), M = Sc, Cr, Fe and Co (calculated, machine-learned potential, ±5 kJ/mol per atom)

compound,a (Å),c (Å),volume per formula unit (Å³),energy of formation (kJ/mol)
Sc2C3N6,5.932,28.891,146.7,-805
Cr2C3N6,5.461,27.953,120.3,-87
Fe2C3N6,5.610,28.197,128.1,242
Co2C3N6,5.201,27.229,106.3,326

---

Crystal structures (±0.05 eV/atom)

### FeC8N6
Space group Pmna (No. 53), 30 atoms in the conventional cell
Cell: a = 7.123 Å, b = 5.067 Å, c = 10.156 Å
Fe ×2 at 0.0000 0.0000 0.5000
C ×4 at 0.0000 0.6263 0.7431
C ×8 at 0.3333 0.3138 0.6146
C ×4 at 0.0000 0.4306 0.8409
N ×4 at 0.0000 0.7819 0.6593
N ×8 at 0.2003 0.2105 0.5740
Volume 183.3 Å³ per formula unit, formation energy 0.434 eV/atom

### LiBa2Ni2O4
Space group Cm (No. 8), 18 atoms in the conventional cell
Cell: a = 8.913 Å, b = 5.737 Å, c = 5.056 Å, β = 92.26 °
Ba ×2 at 0.1471 0.5000 0.2224
Ba ×2 at 0.8615 0.5000 0.7066
Li ×2 at 0.7723 0.5000 0.1901
Ni ×2 at 0.5048 0.5000 0.5173
Ni ×2 at 0.4919 0.5000 0.0201
O ×4 at 0.8999 0.7633 0.2427
O ×4 at 0.0865 0.2180 0.8041
Volume 129.2 Å³ per formula unit, formation energy -1.847 eV/atom

---

Polymorphs of MgCN2 (±3 kJ/mol)

a) Pna2_1, 30.6 Å³ per formula unit, energy above the lowest 217.6 kJ/mol
   Mg: 6 N at 2.02–2.42 Å
   C: 4 N at 1.49–1.53 Å
   N: 2 C at 1.49–1.53 Å, 3 Mg at 2.02–2.42 Å
   N: 2 C at 1.49–1.52 Å, 3 Mg at 2.04–2.39 Å

b) I-42d, 30.3 Å³ per formula unit, energy above the lowest 202.0 kJ/mol
   Mg: 8 N at 2.07–2.63 Å
   C: 4 N at 1.50 Å
   N: 2 C at 1.50 Å, 4 Mg at 2.07–2.63 Å

c) R-3m, 43.0 Å³ per formula unit, energy above the lowest 0.0 kJ/mol
   Mg: 6 N at 2.19 Å
   C: 2 N at 1.22 Å
   N: 1 C at 1.22 Å, 3 Mg at 2.19 Å

---

Polymorphs of NaC2N3 (±4 kJ/mol)

1) P2_1/c, 82.5 Å³ per formula unit, relative energy 55.0 kJ/mol; a = 3.497 Å, b = 14.919 Å, c = 6.856 Å, β = 112.7 °
   Na: 6 N at 2.42–2.52 Å
   C: 2 N at 1.17–1.31 Å
   N: 1 to 2 C at 1.17–1.31 Å, 1 to 3 Na at 2.42–2.52 Å
2) P2_1/c, 81.6 Å³ per formula unit, relative energy 256.6 kJ/mol; a = 4.015 Å, b = 17.648 Å, c = 6.115 Å, β = 131.1 °
   Na: 4 N at 2.46–2.83 Å
   C: 1 to 2 N at 1.17–1.42 Å, 0 to 1 C at 1.47 Å
   N: 1 C at 1.17–1.42 Å, 0 to 3 Na at 2.46–2.83 Å, 0 to 1 N at 1.24–1.36 Å
3) P2_1/c, 72.7 Å³ per formula unit, relative energy 0.0 kJ/mol; a = 3.465 Å, b = 23.240 Å, c = 10.978 Å, β = 99.5 °
   Na: 6 to 7 N at 2.38–2.84 Å
   C: 2 to 3 N at 1.17–1.36 Å
   N: 1 to 2 C at 1.17–1.36 Å, 1 to 3 Na at 2.38–2.84 Å

---

Crystal structures (±0.05 eV/atom)

Rb2NaMnC6N6
Space group P2_1/c (No. 14), 32 atoms in the conventional cell
Cell: a = 7.167 Å, b = 7.729 Å, c = 12.498 Å, β = 122.79 °
Rb ×4 at 0.2135 0.9186 0.7435
Na ×2 at 0.0000 0.0000 0.0000
Mn ×2 at 0.5000 0.0000 0.5000
C ×4 at 0.5983 0.0211 0.6815
C ×4 at 0.7617 0.1375 0.5364
C ×4 at 0.3180 0.2144 0.4536
N ×4 at 0.6587 0.0365 0.7884
N ×4 at 0.9170 0.2190 0.5605
N ×4 at 0.2055 0.3369 0.4244
Volume 291.0 Å³ per formula unit, formation energy -0.175 eV/atom

Mn2NbC8N8O8
Space group P-1 (No. 2), 54 atoms in the conventional cell
Cell: a = 10.430 Å, b = 10.431 Å, c = 10.435 Å, α = 113.67 °, β = 101.03 °, γ = 114.01 °
Mn ×2 at 0.6937 0.8871 0.1936
Mn ×2 at 0.8064 0.4999 0.6936
Nb ×2 at 0.2502 0.0001 0.2501
C ×2 at 0.0099 0.9182 0.2268
C ×2 at 0.3085 0.0827 0.0921
C ×2 at 0.0910 0.7841 0.0103
C ×2 at 0.2268 0.2166 0.3083
C ×2 at 0.4085 0.9186 0.1918
C ×2 at 0.2738 0.0808 0.4898
C ×2 at 0.4907 0.2164 0.4081
C ×2 at 0.1916 0.7832 0.2734
N ×2 at 0.8880 0.8931 0.2136
N ×2 at 0.3203 0.1079 0.9953
N ×2 at 0.9944 0.6754 0.8886
N ×2 at 0.2135 0.3253 0.3204
N ×2 at 0.5050 0.8931 0.1796
N ×2 at 0.2868 0.1058 0.6115
N ×2 at 0.6127 0.3250 0.5048
N ×2 at 0.1798 0.6745 0.2866
O ×2 at 0.5914 0.6824 0.0924
O ×2 at 0.9099 0.5008 0.5923
O ×2 at 0.7974 0.0940 0.2960
O ×2 at 0.7019 0.4985 0.7959
O ×2 at 0.2829 0.4182 0.7388
O ×2 at 0.1816 0.5495 0.7595
O ×2 at 0.6796 0.4230 0.1349
O ×2 at 0.7914 0.5472 0.3668
Volume 430.1 Å³ per formula unit, formation energy 0.343 eV/atom

MnCP3N2O14
Space group P-1 (No. 2), 42 atoms in the conventional cell
Cell: a = 6.819 Å, b = 9.480 Å, c = 9.920 Å, α = 103.43 °, β = 105.05 °, γ = 97.04 °
Mn ×2 at 0.7230 0.1267 0.8442
P ×2 at 0.2986 0.3918 0.2116
P ×2 at 0.5598 0.8107 0.6060
P ×2 at 0.2011 0.6451 0.3816
C ×2 at 0.0693 0.0126 0.9518
N ×2 at 0.6698 0.5028 0.2977
N ×2 at 0.1886 0.4273 0.7291
O ×2 at 0.1135 0.3583 0.0902
O ×2 at 0.4924 0.4773 0.1790
O ×2 at 0.6240 0.7420 0.7426
O ×2 at 0.7113 0.5034 0.6402
O ×2 at 0.5584 0.9676 0.6743
O ×2 at 0.6646 0.7629 0.4984
O ×2 at 0.3148 0.7312 0.5414
O ×2 at 0.9793 0.5992 0.3983
O ×2 at 0.2091 0.7175 0.2685
O ×2 at 0.7592 0.0247 0.0188
O ×2 at 0.0041 0.9313 0.1491
O ×2 at 0.5118 0.2277 0.8990
O ×2 at 0.3165 0.6987 0.0117
O ×2 at 0.0639 0.9624 0.5121
Volume 295.4 Å³ per formula unit, formation energy -1.351 eV/atom

---

Polymorphs of Si6C8N2O19 (±5 kcal/mol)

A) P1, 441.1 Å³ per formula unit, energy above the lowest 159.8 kcal/mol
   Si: 4 O at 1.59–1.96 Å, 0 to 1 C at 2.09 Å
   C: 0 to 1 N at 1.16–1.46 Å, 0 to 3 C at 1.38–1.50 Å, 0 to 2 O at 1.22–1.36 Å, 0 to 1 Si at 2.09 Å
   N: 1 to 3 C at 1.16–1.46 Å
   O: 0 to 2 Si at 1.59–1.96 Å, 0 to 1 C at 1.22–1.36 Å, 0 to 2 O at 1.21–1.28 Å

B) P1, 567.3 Å³ per formula unit, energy above the lowest 0.0 kcal/mol
   Si: 4 O at 1.61–1.66 Å
   C: 0 to 2 C at 1.21–1.36 Å, 0 to 1 N at 1.18–1.31 Å, 0 to 1 O at 1.13 Å
   N: 2 C at 1.18–1.31 Å
   O: 0 to 2 Si at 1.61–1.66 Å, 0 to 2 O at 1.27–1.47 Å, 0 to 1 C at 1.13 Å